## Crystal structures of Hf (calculated, ±0.6 kJ/mol)

1) P6/mmm, 22.0 Å³ per formula unit, relative energy 3.2 kJ/mol
   Hf: 17 Hf at 2.87–4.22 Å
   Hf: 14 Hf at 3.09–3.26 Å
2) Im-3m, 22.1 Å³ per formula unit, relative energy 18.2 kJ/mol
   Hf: 14 Hf at 3.06–3.54 Å
3) P6_3/mmc, 22.4 Å³ per formula unit, relative energy 0.0 kJ/mol
   Hf: 12 Hf at 3.13–3.20 Å
4) Fm-3m, 22.4 Å³ per formula unit, relative energy 6.9 kJ/mol
   Hf: 12 Hf at 3.16 Å

---

## Crystal structures of Hf2CoCu (±3 kJ/mol)

A) Fm-3m, 64.6 Å³ per formula unit, relative energy 3.4 kJ/mol; a = 6.370 Å
   Hf (0.750, 0.750, 0.250): 4 Co at 2.76 Å, 4 Cu at 2.76 Å, 6 Hf at 3.18 Å
   Co (0.000, 0.000, 0.500): 8 Hf at 2.76 Å, 6 Cu at 3.18 Å
   Cu (0.500, 0.000, 0.500): 8 Hf at 2.76 Å, 6 Co at 3.18 Å

B) Pm, 65.6 Å³ per formula unit, relative energy 0.0 kJ/mol; a = 3.211 Å, b = 4.143 Å, c = 5.128 Å, β = 106.1 °
   Hf (0.632, 0.000, 0.662): 4 Cu at 2.69 Å, 3 Co at 2.70–2.76 Å, 10 Hf at 3.21–4.14 Å
   Hf (0.369, 0.500, 0.092): 4 Co at 2.68 Å, 3 Cu at 2.70–2.75 Å, 10 Hf at 3.21–4.14 Å
   Co (0.925, 0.000, 0.209): 2 Cu at 2.62 Å, 7 Hf at 2.68–2.76 Å, 2 Co at 3.21 Å
   Cu (0.074, 0.500, 0.536): 2 Co at 2.62 Å, 7 Hf at 2.69–2.75 Å, 2 Cu at 3.21 Å

---

## Crystal structures of Hf2CoGa3 (±0.9 kcal/mol)

a) Cm, 97.0 Å³ per formula unit, relative energy 0.0 kcal/mol; a = 9.671 Å, b = 4.130 Å, c = 6.409 Å, β = 130.7 °
   Hf: 9 Ga at 2.80–3.30 Å, 3 Co at 2.73–3.10 Å, 6 Hf at 3.27–4.13 Å
   Ga: 1 to 2 Co at 2.35–2.53 Å, 2 to 3 Ga at 2.50–2.78 Å, 6 Hf at 2.80–3.30 Å
   Co: 4 Ga at 2.35–2.53 Å, 6 Hf at 2.73–3.10 Å

b) Cm, 96.9 Å³ per formula unit, relative energy 2.1 kcal/mol; a = 12.970 Å, b = 8.082 Å, c = 6.282 Å, β = 118.0 °
   Hf: 8 to 9 Ga at 2.71–3.66 Å, 3 Co at 2.72–3.30 Å, 6 Hf at 3.21–4.16 Å
   Ga: 1 to 3 Co at 2.37–2.76 Å, 1 to 5 Ga at 2.52–2.83 Å, 5 to 6 Hf at 2.71–3.66 Å
   Co: 5 to 6 Ga at 2.37–2.76 Å, 6 Hf at 2.72–3.30 Å, 0 to 1 Co at 2.68 Å

---

## Crystal structures of Hf2IrNi (±3 kJ/mol)

A) Amm2, 66.4 Å³ per formula unit, relative energy 7.5 kJ/mol
   Hf: 4 Ni at 2.68–2.91 Å, 4 Ir at 2.75–2.83 Å, 8 Hf at 3.08–4.36 Å
   Ni: 8 Hf at 2.68–2.91 Å, 3 Ir at 2.96–3.24 Å, 2 Ni at 3.08 Å
   Ir: 8 Hf at 2.75–2.83 Å, 3 Ni at 2.96–3.24 Å, 2 Ir at 3.08 Å

B) Fm-3m, 66.4 Å³ per formula unit, relative energy 0.0 kJ/mol
   Hf: 4 Ir at 2.78 Å, 4 Ni at 2.78 Å, 6 Hf at 3.21 Å
   Ni: 8 Hf at 2.78 Å, 6 Ir at 3.21 Å
   Ir: 8 Hf at 2.78 Å, 6 Ni at 3.21 Å